# BGe3 polymorphs (computed, machine-learned potential, ±0.6 kcal/mol)

1) P6/mmm, 70.0 Å³ per formula unit, relative energy 13.8 kcal/mol; a = 7.165 Å, c = 3.147 Å
   Ge (0.409, 0.204, 0.000): 2 B at 2.24 Å, 4 Ge at 2.54–2.77 Å
   B (0.667, 0.333, 0.500): 6 Ge at 2.24 Å

2) Pm-3m, 63.7 Å³ per formula unit, relative energy 64.5 kcal/mol; a = 3.993 Å
   Ge (0.500, 0.000, 0.000): 8 Ge at 2.82 Å
   B (0.500, 0.500, 0.500): no near neighbours

3) Fmm2, 74.9 Å³ per formula unit, relative energy 0.0 kcal/mol; a = 3.560 Å, b = 9.861 Å, c = 8.532 Å
   Ge (0.000, 0.164, 0.766): 1 B at 2.10 Å, 3 Ge at 2.47–2.49 Å
   Ge (0.000, 0.500, 0.044): 2 B at 2.06 Å, 2 Ge at 2.49 Å
   B (0.500, 0.500, 0.923): 4 Ge at 2.06–2.10 Å

# BNF4 polymorphs (±0.9 kcal/mol)

A) P1, 96.4 Å³ per formula unit, relative energy 0.2 kcal/mol; a = 5.995 Å, b = 6.965 Å, c = 9.304 Å, α = 89.9 °, β = 83.1 °, γ = 89.7 °
   B: 3 F at 1.30 Å
   N: 1 F at 1.31 Å
   F: 0 to 1 B at 1.30 Å, 0 to 1 N at 1.31 Å
B) P1, 94.5 Å³ per formula unit, relative energy 0.0 kcal/mol; a = 5.778 Å, b = 8.083 Å, c = 8.095 Å, α = 90.0 °, β = 89.9 °, γ = 88.8 °
   B: 3 F at 1.30 Å
   N: 1 F at 1.31 Å
   F: 0 to 1 B at 1.30 Å, 0 to 1 N at 1.31 Å

# BNH4 polymorphs (±7 meV/atom)

1) Pbcm, 47.8 Å³ per formula unit, relative energy 0 meV/atom; a = 4.296 Å, b = 12.081 Å, c = 11.050 Å
   B: 2 H at 1.21 Å, 2 N at 1.57 Å
   H: 0 to 1 N at 1.02 Å, 0 to 1 B at 1.21 Å
   N: 2 H at 1.02 Å, 2 B at 1.57 Å

2) Pmn2_1, 80.0 Å³ per formula unit, relative energy 411 meV/atom; a = 5.906 Å, b = 3.835 Å, c = 7.062 Å
   B: 1 H at 1.16 Å, 1 N at 1.24 Å
   H: 0 to 1 N at 0.99 Å, 0 to 1 B at 1.16 Å
   N: 1 H at 0.99 Å, 1 B at 1.24 Å

# BP polymorphs

A) P6_3mc, 23.2 Å³ per formula unit, relative energy 15 meV/atom; a = 3.184 Å, c = 5.281 Å
   B (0.667, 0.333, 0.500): 4 P at 1.95–1.98 Å
   P (0.667, 0.333, 0.875): 4 B at 1.95–1.98 Å

B) F-43m, 23.2 Å³ per formula unit, relative energy 0 meV/atom; a = 4.526 Å
   B (0.500, 0.000, 0.000): 4 P at 1.96 Å
   P (0.750, 0.250, 0.250): 4 B at 1.96 Å